# Isostructural TbR2Si2, R = Fe, Ru and Os, I4/mmm (No. 139) (calculated, from a machine-learned potential, ±5 kJ/mol per atom)

compound  a (Å)  c (Å)  volume per formula unit (Å³)  formation energy from the elements (kJ/mol)
TbFe2Si2  3.941  9.668  75.1                          -302
TbRu2Si2  4.157  9.484  81.9                          -431
TbOs2Si2  4.143  9.627  82.6                          -336


# Tb4Si7 polymorphs (±7 kJ/mol)

a) C2/m, 216.5 Å³ per formula unit, energy above the lowest 0.0 kJ/mol
   Tb: 9 to 12 Si at 2.91–3.33 Å, 8 Tb at 3.85–4.07 Å
   Si: 2 to 3 Si at 2.32–2.45 Å, 6 Tb at 2.91–3.33 Å

b) Pmm2, 216.6 Å³ per formula unit, energy above the lowest 16.2 kJ/mol
   Tb: 8 to 12 Si at 2.90–3.23 Å, 8 Tb at 3.87–4.04 Å
   Si: 1 to 3 Si at 2.29–2.40 Å, 6 Tb at 2.90–3.23 Å


# Relaxed crystal structures (±0.05 eV/atom)

### Tb2Si3
Space group Cmcm (No. 63), 20 atoms in the conventional cell
Cell: a = 4.124 Å, b = 24.421 Å, c = 3.917 Å
Tb ×4 at 0.0000 0.4304 0.2500; neighbours 12 Si at 3.05–3.34 Å, 8 Tb at 3.79–4.12 Å
Tb ×4 at 0.5000 0.2026 0.2500; neighbours 7 Si at 2.90–2.94 Å, 10 Tb at 3.67–4.12 Å
Si ×4 at 0.0000 0.0246 0.2500; neighbours 3 Si at 2.30 Å, 6 Tb at 3.05–3.09 Å
Si ×4 at 0.0000 0.1191 0.2500; neighbours 3 Si at 2.31–2.42 Å, 6 Tb at 2.90–3.09 Å
Si ×4 at 0.5000 0.3229 0.2500; neighbours 2 Si at 2.42 Å, 7 Tb at 2.91–3.34 Å
Volume 98.6 Å³ per formula unit, formation energy -0.720 eV/atom

### Tb2Si3
Space group Cmcm (No. 63), 20 atoms in the conventional cell
Cell: a = 4.120 Å, b = 23.752 Å, c = 4.334 Å
Tb ×4 at 0.5000 0.7482 0.2500; neighbours 4 Si at 2.86–3.00 Å, 12 Tb at 2.99–4.33 Å
Tb ×4 at 0.0000 0.8850 0.2500; neighbours 11 Si at 3.15–3.21 Å, 8 Tb at 3.83–4.33 Å
Si ×4 at 0.5000 0.5190 0.2500; neighbours 4 Si at 2.35–2.37 Å, 3 Tb at 3.15–3.18 Å
Si ×4 at 0.0000 0.6645 0.2500; neighbours 1 Si at 2.28 Å, 8 Tb at 2.86–3.21 Å
Si ×4 at 0.5000 0.9317 0.7500; neighbours 3 Si at 2.28–2.37 Å, 4 Tb at 3.19 Å
Volume 106.0 Å³ per formula unit, formation energy -0.328 eV/atom

### Tb2Si3
Space group Imm2 (No. 44), 10 atoms in the conventional cell
Cell: a = 3.866 Å, b = 4.001 Å, c = 13.627 Å
Tb ×2 at 0.0000 0.0000 0.3751; neighbours 10 Si at 2.97–3.14 Å, 8 Tb at 3.87–4.00 Å
Tb ×2 at 0.5000 0.0000 0.1272; neighbours 8 Si at 2.91–3.07 Å, 8 Tb at 3.87–4.00 Å
Si ×2 at 0.5000 0.5000 0.2979; neighbours 3 Si at 2.31–2.37 Å, 6 Tb at 2.97–3.07 Å
Si ×2 at 0.0000 0.5000 0.1972; neighbours 2 Si at 2.37 Å, 6 Tb at 2.94–3.14 Å
Si ×2 at 0.5000 0.5000 0.4677; neighbours 1 Si at 2.31 Å, 6 Tb at 2.91–3.05 Å
Volume 105.4 Å³ per formula unit, formation energy -0.656 eV/atom


# TbSi2 polymorphs (±7 meV/atom)

1) P6/mmm, 56.0 Å³ per formula unit, relative energy 13 meV/atom
   Tb: 12 Si at 3.06 Å, 8 Tb at 3.92–4.06 Å
   Si: 3 Si at 2.34 Å, 6 Tb at 3.06 Å

2) I4_1/amd, 56.3 Å³ per formula unit, relative energy 0 meV/atom
   Tb: 12 Si at 3.03–3.13 Å, 8 Tb at 3.94–4.12 Å
   Si: 3 Si at 2.33–2.37 Å, 6 Tb at 3.03–3.13 Å


# Relaxed crystal structure (±0.05 eV per atom)

Tb3Sm
Space group P6_3/mmc (No. 194), 8 atoms in the conventional cell
Cell: a = 7.158 Å, c = 5.712 Å
Tb ×6 at 0.3322 0.1661 0.7500; neighbours 8 Tb at 3.52–3.59 Å, 4 Sm at 3.53–3.58 Å
Sm ×2 at 0.6667 0.3333 0.2500; neighbours 12 Tb at 3.53–3.58 Å
Volume 126.7 Å³ per formula unit, formation energy 0.02 eV per formula unit
Same arrangement of atoms: MgNi3, MgPb3, Ac3Nd, RuAu3


# BaTb2SmO6 polymorphs (±1.5 kcal/mol)

a) P2_1, 150.3 Å³ per formula unit, relative energy 0.0 kcal/mol; a = 5.840 Å, b = 6.008 Å, c = 8.567 Å, β = 90.0 °
   Ba: 10 O at 2.54–3.34 Å
   Tb: 6 O at 2.13–2.30 Å
   Sm: 8 O at 2.32–2.68 Å
   O: 2 Tb at 2.13–2.30 Å, 0 to 2 Sm at 2.32–2.68 Å, 0 to 4 Ba at 2.54–3.34 Å
b) P1, 156.3 Å³ per formula unit, relative energy 18.4 kcal/mol; a = 4.293 Å, b = 6.000 Å, c = 6.074 Å, α = 90.7 °, β = 91.3 °, γ = 92.1 °
   Ba: 10 O at 2.68–3.48 Å
   Tb: 6 O at 2.11–2.36 Å
   Sm: 6 O at 2.24–3.24 Å
   O: 2 Tb at 2.11–2.36 Å, 0 to 2 Sm at 2.24–3.24 Å, 1 to 2 Ba at 2.68–3.48 Å
c) P1, 152.9 Å³ per formula unit, relative energy 6.9 kcal/mol; a = 8.459 Å, b = 8.467 Å, c = 8.540 Å, α = 89.7 °, β = 89.7 °, γ = 89.7 °
   Ba: 9 to 11 O at 2.56–3.64 Å
   Tb: 6 O at 2.11–2.42 Å
   Sm: 6 to 8 O at 2.33–3.29 Å
   O: 2 Tb at 2.11–2.42 Å, 0 to 3 Sm at 2.33–3.29 Å, 1 to 3 Ba at 2.56–3.64 Å


# Tb3Sm polymorphs (±3 kJ/mol)

A) P6_3/mmc, 126.7 Å³ per formula unit, relative energy 0.0 kJ/mol; a = 7.158 Å, c = 5.712 Å
   Tb (0.332, 0.166, 0.750): 8 Tb at 3.52–3.59 Å, 4 Sm at 3.53–3.58 Å
   Sm (0.667, 0.333, 0.250): 12 Tb at 3.53–3.58 Å

B) I4/mmm, 125.0 Å³ per formula unit, relative energy 5.8 kJ/mol; a = 5.000 Å, c = 9.996 Å
   Tb (0.000, 0.500, 0.250): 8 Tb at 3.54 Å, 4 Sm at 3.54 Å
   Tb (0.000, 0.000, 0.500): 8 Tb at 3.54 Å, 4 Sm at 3.54 Å
   Sm (0.000, 0.000, 0.000): 12 Tb at 3.54 Å


# Isostructural TbGSn, G = Ni, Pd and Pt, Pnma (No. 62) (±5 kJ/mol per atom)

{"compound": "TbNiSn", "a (Å)": "7.129", "b (Å)": "4.452", "c (Å)": "7.597", "volume per formula unit (Å³)": "60.3", "G–Sn distance (Å)": "2.58", "energy of formation (kJ/mol)": "-227"}
{"compound": "TbPdSn", "a (Å)": "7.156", "b (Å)": "4.583", "c (Å)": "7.860", "volume per formula unit (Å³)": "64.4", "G–Sn distance (Å)": "2.66", "energy of formation (kJ/mol)": "-305"}
{"compound": "TbPtSn", "a (Å)": "7.138", "b (Å)": "4.525", "c (Å)": "7.915", "volume per formula unit (Å³)": "63.9", "G–Sn distance (Å)": "2.66", "energy of formation (kJ/mol)": "-339"}


# BaCaTbSnO6 polymorphs (±7 meV/atom)

1) P4_2, 138.9 Å³ per formula unit, relative energy 0 meV/atom; a = 8.226 Å, c = 8.213 Å
   Ba: 12 O at 2.61–3.51 Å
   Ca: 8 O at 2.40–2.97 Å
   Tb: 6 O at 2.12–2.19 Å
   Sn: 6 O at 2.04–2.09 Å
   O: 1 Sn at 2.04–2.09 Å, 1 Tb at 2.12–2.19 Å, 1 to 2 Ca at 2.40–2.97 Å, 2 Ba at 2.61–3.51 Å
2) C2/c, 139.4 Å³ per formula unit, relative energy 12 meV/atom; a = 8.217 Å, b = 8.215 Å, c = 8.262 Å, β = 90.1 °
   Ba: 12 O at 2.71–3.53 Å
   Ca: 10 O at 2.42–3.13 Å
   Tb: 6 O at 2.11–2.17 Å
   Sn: 6 O at 2.03–2.09 Å
   O: 1 Sn at 2.03–2.09 Å, 1 Tb at 2.11–2.17 Å, 2 Ba at 2.71–3.53 Å, 1 to 2 Ca at 2.42–3.13 Å
3) F-43m, 142.8 Å³ per formula unit, relative energy 68 meV/atom; a = 8.297 Å
   Ba: 12 O at 2.93 Å
   Ca: 12 O at 2.93 Å
   Tb: 6 O at 2.12 Å
   Sn: 6 O at 2.03 Å
   O: 1 Sn at 2.03 Å, 1 Tb at 2.12 Å, 2 Ca at 2.93 Å, 2 Ba at 2.93 Å


# TbNi3Sn2 polymorphs (±4 kJ/mol)

a) P-62m, 103.1 Å³ per formula unit, energy above the lowest 0.0 kJ/mol; a = 9.214 Å, c = 4.205 Å
   Tb (0.667, 0.333, 0.000): 9 Ni at 3.13–3.28 Å, 9 Sn at 3.40–3.47 Å, 2 Tb at 4.20 Å
   Tb (0.000, 0.000, 0.500): 12 Ni at 3.02–3.41 Å, 6 Sn at 3.17 Å, 2 Tb at 4.20 Å
   Ni (0.790, 0.167, 0.500): 4 Sn at 2.47–2.56 Å, 3 Ni at 2.67–2.70 Å, 3 Tb at 3.02–3.13 Å
   Ni (0.708, 0.708, 0.000): 4 Sn at 2.55–2.66 Å, 4 Ni at 2.70 Å, 4 Tb at 3.28–3.41 Å
   Sn (0.258, 0.258, 0.000): 6 Ni at 2.51–2.55 Å, 4 Tb at 3.17–3.47 Å, 2 Sn at 3.28 Å
   Sn (0.532, 0.532, 0.500): 6 Ni at 2.47–2.66 Å, 2 Sn at 3.28 Å, 4 Tb at 3.40 Å

b) P6/mmm, 103.2 Å³ per formula unit, energy above the lowest 62.5 kJ/mol; a = 9.422 Å, c = 4.027 Å
   Tb (0.000, 0.000, 0.000): 6 Ni at 2.98 Å, 12 Sn at 3.65 Å, 2 Tb at 4.03 Å
   Tb (0.333, 0.667, 0.500): 12 Ni at 3.18–3.38 Å, 6 Sn at 3.19 Å, 2 Tb at 4.03 Å
   Ni (0.183, 0.365, 0.000): 4 Sn at 2.55 Å, 4 Ni at 2.60–2.98 Å, 3 Tb at 2.98–3.18 Å
   Ni (0.500, 0.000, 0.000): 4 Ni at 2.60 Å, 4 Sn at 2.61 Å, 4 Tb at 3.38 Å
   Sn (0.323, 0.000, 0.500): 6 Ni at 2.55–2.61 Å, 3 Sn at 3.05–3.33 Å, 4 Tb at 3.19–3.65 Å